# Crystal structures of CoScO3 (computed, ±7 meV/atom)

1) Amm2, 63.2 Å³ per formula unit, energy above the lowest 141 meV/atom
   Sc: 6 O at 2.09–2.13 Å
   Co: 5 O at 1.77–2.04 Å
   O: 1 Co at 1.77 Å, 2 Sc at 2.13 Å
   O: 2 Co at 2.04 Å, 2 Sc at 2.09 Å
   O: 2 Co at 1.97 Å, 2 Sc at 2.09 Å

2) Pnma, 45.9 Å³ per formula unit, energy above the lowest 0 meV/atom
   Sc: 8 O at 2.07–2.53 Å
   Co: 6 O at 1.91 Å
   O: 2 Co at 1.91 Å, 2 Sc at 2.07–2.09 Å
   O: 2 Co at 1.91 Å, 3 Sc at 2.10–2.53 Å